## Crystal structures of Pt2Si (calculated, from a machine-learned potential, ±7 meV/atom)

a) P-62m, 42.7 Å³ per formula unit, energy above the lowest 26 meV/atom; a = 6.429 Å, c = 3.577 Å
   Si (0.667, 0.333, 0.000): 9 Pt at 2.36–2.68 Å
   Si (0.000, 0.000, 0.500): 9 Pt at 2.48–2.51 Å
   Pt (0.614, 0.000, 0.500): 5 Si at 2.48–2.68 Å, 6 Pt at 2.83 Å
   Pt (0.000, 0.273, 0.000): 4 Si at 2.36–2.51 Å, 8 Pt at 2.83–3.04 Å
b) I4/mmm, 45.5 Å³ per formula unit, energy above the lowest 0 meV/atom; a = 3.930 Å, c = 5.894 Å
   Si (0.500, 0.500, 0.500): 8 Pt at 2.46 Å
   Pt (0.500, 0.000, 0.250): 4 Si at 2.46 Å, 6 Pt at 2.78–2.95 Å

---

## Crystal structures of SmPtSn

1) Pnma, 65.6 Å³ per formula unit, relative energy 2 meV/atom; a = 7.243 Å, b = 4.567 Å, c = 7.927 Å
   Sm (0.989, 0.250, 0.697): 6 Pt at 3.03–3.52 Å, 6 Sn at 3.18–3.33 Å, 6 Sm at 3.72–4.57 Å
   Sn (0.178, 0.750, 0.916): 4 Pt at 2.68–2.83 Å, 6 Sm at 3.18–3.33 Å
   Pt (0.287, 0.750, 0.590): 4 Sn at 2.68–2.83 Å, 6 Sm at 3.03–3.52 Å

2) P-62m, 65.0 Å³ per formula unit, relative energy 0 meV/atom; a = 7.465 Å, c = 4.038 Å
   Sm (0.408, 0.408, 0.000): 5 Pt at 3.03 Å, 6 Sn at 3.22–3.34 Å, 6 Sm at 3.92–4.04 Å
   Sn (0.000, 0.257, 0.500): 4 Pt at 2.78–2.82 Å, 6 Sm at 3.22–3.34 Å, 2 Sn at 3.32 Å
   Pt (0.333, 0.667, 0.500): 3 Sn at 2.82 Å, 6 Sm at 3.03 Å
   Pt (0.000, 0.000, 0.000): 6 Sn at 2.78 Å, 3 Sm at 3.04 Å

---

## GPtSn in P-62m (No. 189): G = Pr, Nd, Gd, Tb, Dy, Tm and Yb (±5 kJ/mol per atom)

{"compound": "PrPtSn", "a (Å)": "7.523", "c (Å)": "4.096", "G–Pt distance (Å)": "3.06", "formation energy (kJ/mol)": "-336"}
{"compound": "NdPtSn", "a (Å)": "7.503", "c (Å)": "4.073", "G–Pt distance (Å)": "3.05", "formation energy (kJ/mol)": "-338"}
{"compound": "GdPtSn", "a (Å)": "7.449", "c (Å)": "4.004", "G–Pt distance (Å)": "3.02", "formation energy (kJ/mol)": "-339"}
{"compound": "TbPtSn", "a (Å)": "7.428", "c (Å)": "3.981", "G–Pt distance (Å)": "3.01", "formation energy (kJ/mol)": "-343"}
{"compound": "DyPtSn", "a (Å)": "7.414", "c (Å)": "3.965", "G–Pt distance (Å)": "3.00", "formation energy (kJ/mol)": "-346"}
{"compound": "TmPtSn", "a (Å)": "7.389", "c (Å)": "3.912", "G–Pt distance (Å)": "2.98", "formation energy (kJ/mol)": "-343"}
{"compound": "YbPtSn", "a (Å)": "7.444", "c (Å)": "3.903", "G–Pt distance (Å)": "2.99", "formation energy (kJ/mol)": "-285"}

---

## Crystal structures of MnPtSn (±7 meV/atom)

a) F-43m, 56.1 Å³ per formula unit, energy above the lowest 379 meV/atom
   Mn: 4 Pt at 2.63 Å, 4 Sn at 2.63 Å
   Sn: 4 Mn at 2.63 Å, 6 Pt at 3.04 Å
   Pt: 4 Mn at 2.63 Å, 6 Sn at 3.04 Å

b) F-43m, 59.1 Å³ per formula unit, energy above the lowest 0 meV/atom
   Mn: 4 Pt at 2.68 Å, 6 Sn at 3.09 Å
   Sn: 4 Pt at 2.68 Å, 6 Mn at 3.09 Å
   Pt: 4 Sn at 2.68 Å, 4 Mn at 2.68 Å

---

## Relaxed crystal structures (±0.05 eV/atom)

### Li2PtSn
Space group Fm-3m (No. 225), 16 atoms in the conventional cell
Cell: a = 6.116 Å
Li ×8 at 0.7500 0.2500 0.7500; neighbours 4 Pt at 2.65 Å, 4 Sn at 2.65 Å, 6 Li at 3.06 Å
Sn ×4 at 0.5000 0.0000 0.5000; neighbours 8 Li at 2.65 Å, 6 Pt at 3.06 Å
Pt ×4 at 0.5000 0.0000 0.0000; neighbours 8 Li at 2.65 Å, 6 Sn at 3.06 Å
Volume 57.2 Å³ per formula unit, formation energy -0.461 eV/atom

### Li3Pt2Sn3
Space group Ia-3 (No. 206), 128 atoms in the conventional cell
Cell: a = 12.834 Å
Li ×16 at 0.6231 0.6231 0.6231; neighbours 4 Li at 2.74–2.88 Å, 4 Pt at 2.82–2.94 Å, 6 Sn at 3.03–3.05 Å
Li ×24 at 0.2618 0.0000 0.2500; neighbours 6 Sn at 2.65–2.93 Å, 5 Pt at 2.76–3.23 Å, 2 Li at 2.88 Å
Li ×8 at 0.5000 0.5000 0.5000; neighbours 2 Li at 2.74 Å, 6 Sn at 2.80 Å, 6 Pt at 3.22 Å
Sn ×48 at 0.1137 0.3586 0.1217; neighbours 6 Li at 2.65–3.05 Å, 4 Pt at 2.71–2.79 Å, 4 Sn at 3.40–3.42 Å
Pt ×24 at 0.4769 0.0000 0.2500; neighbours 6 Sn at 2.71–2.79 Å, 7 Li at 2.76–3.23 Å
Pt ×8 at 0.2500 0.2500 0.2500; neighbours 6 Sn at 2.78 Å, 8 Li at 2.82–3.21 Å
Volume 132.1 Å³ per formula unit, formation energy -0.588 eV/atom

---

## Crystal structures of SrPt2Si2 (±7 meV/atom)

a) I4/mmm, 92.8 Å³ per formula unit, energy above the lowest 4 meV/atom; a = 4.290 Å, c = 10.087 Å
   Sr (0.500, 0.500, 0.500): 8 Si at 3.31 Å, 10 Pt at 3.34–3.64 Å, 4 Sr at 4.29 Å
   Si (0.500, 0.000, 0.250): 4 Pt at 2.42 Å, 4 Sr at 3.31 Å
   Pt (0.500, 0.500, 0.139): 4 Si at 2.42 Å, 1 Pt at 2.80 Å, 5 Sr at 3.34–3.64 Å
b) I4/mmm, 90.6 Å³ per formula unit, energy above the lowest 0 meV/atom; a = 4.248 Å, c = 10.035 Å
   Sr (0.500, 0.500, 0.500): 10 Si at 3.26–3.74 Å, 8 Pt at 3.29 Å, 4 Sr at 4.25 Å
   Si (0.500, 0.500, 0.873): 4 Pt at 2.46 Å, 1 Si at 2.55 Å, 5 Sr at 3.26–3.74 Å
   Pt (0.500, 0.000, 0.750): 4 Si at 2.46 Å, 4 Pt at 3.00 Å, 4 Sr at 3.29 Å